Crystal structures (computed, ±0.07 eV/atom)

### Na5UH3S4O19
Space group P-1 (No. 2), 64 atoms in the conventional cell
Cell: a = 5.253 Å, b = 11.408 Å, c = 13.446 Å, α = 102.17 °, β = 97.87 °, γ = 91.25 °
Na ×1 at 0.0000 0.5000 0.0000; neighbours 6 O at 2.26–2.71 Å
Na ×2 at 0.4666 0.6746 0.9091; neighbours 7 O at 2.32–2.99 Å
Na ×1 at 0.0000 0.0000 0.5000; neighbours 8 O at 2.36–2.79 Å
Na ×2 at 0.0032 0.4959 0.7460; neighbours 8 O at 2.31–3.02 Å
Na ×2 at 0.0495 0.7885 0.6785; neighbours 7 O at 2.41–2.65 Å
Na ×2 at 0.4194 0.0306 0.8858; neighbours 7 O at 2.31–2.98 Å
U ×2 at 0.4818 0.2726 0.5796; neighbours 7 O at 1.78–2.41 Å
H ×2 at 0.0600 0.8628 0.0981; neighbours 1 O at 1.01 Å
H ×2 at 0.9738 0.0776 0.7442; neighbours 1 O at 0.97 Å
H ×2 at 0.1394 0.1979 0.7830; neighbours 1 O at 0.97 Å
S ×2 at 0.4665 0.3863 0.8517; neighbours 4 O at 1.45–1.51 Å
S ×2 at 0.5129 0.9722 0.6373; neighbours 4 O at 1.45–1.49 Å
S ×2 at 0.5315 0.3969 0.3572; neighbours 4 O at 1.45–1.49 Å
S ×2 at 0.9531 0.8268 0.9345; neighbours 4 O at 1.45–1.56 Å
O ×2 at 0.4875 0.2957 0.9134; neighbours 1 S at 1.45 Å, 2 Na at 2.32–2.98 Å
O ×2 at 0.7161 0.4424 0.8474; neighbours 1 S at 1.46 Å, 3 Na at 2.32–2.99 Å
O ×2 at 0.2944 0.4801 0.8907; neighbours 1 S at 1.47 Å, 3 Na at 2.26–2.35 Å
O ×2 at 0.3410 0.3272 0.7442; neighbours 1 S at 1.51 Å, 1 U at 2.39 Å, 1 Na at 2.64 Å
O ×2 at 0.4374 0.9234 0.7208; neighbours 1 S at 1.45 Å, 2 Na at 2.31–2.45 Å
O ×2 at 0.7934 0.9757 0.6397; neighbours 1 S at 1.47 Å, 2 Na at 2.36–2.65 Å
O ×2 at 0.4160 0.0943 0.6432; neighbours 1 S at 1.48 Å, 1 U at 2.40 Å, 1 Na at 2.74 Å
O ×2 at 0.3844 0.8984 0.5371; neighbours 1 S at 1.49 Å, 1 Na at 2.40 Å, 1 U at 2.41 Å
O ×2 at 0.7462 0.6230 0.6687; neighbours 1 S at 1.45 Å, 2 Na at 2.31–2.41 Å
O ×2 at 0.3343 0.6420 0.7318; neighbours 1 S at 1.46 Å, 3 Na at 2.34–2.44 Å
O ×2 at 0.3977 0.4735 0.6003; neighbours 1 S at 1.49 Å, 1 U at 2.31 Å, 1 Na at 3.02 Å
O ×2 at 0.6324 0.3311 0.4370; neighbours 1 S at 1.48 Å, 1 U at 2.38 Å, 1 Na at 2.64 Å
O ×2 at 0.0681 0.8754 0.8591; neighbours 1 S at 1.45 Å, 2 Na at 2.41–2.46 Å
O ×2 at 0.9559 0.6965 0.9168; neighbours 1 S at 1.46 Å, 4 Na at 2.56–2.92 Å
O ×2 at 0.6970 0.8679 0.9494; neighbours 1 S at 1.46 Å, 3 Na at 2.41–2.60 Å
O ×2 at 0.1366 0.8785 0.0367; neighbours 1 H at 1.01 Å, 1 S at 1.56 Å, 1 Na at 2.53 Å
O ×2 at 0.8003 0.3027 0.6461; neighbours 1 U at 1.78 Å, 1 Na at 2.46 Å
O ×2 at 0.1666 0.2369 0.5095; neighbours 1 U at 1.78 Å, 2 Na at 2.58–2.79 Å
O ×2 at 0.0699 0.1299 0.8051; neighbours 2 H at 0.97 Å, 1 Na at 2.43 Å
Volume 389.6 Å³ per formula unit, formation energy −2.013 eV/atom

### Li2CoCrO4
Space group Imma (No. 74), 32 atoms in the conventional cell
Cell: a = 5.687 Å, b = 5.733 Å, c = 8.052 Å
Li ×4 at 0.0000 0.0000 0.0000; neighbours 6 O at 2.06 Å
Li ×4 at 0.2500 0.2500 0.2500; neighbours 6 O at 2.09–2.11 Å
Cr ×4 at 0.5000 0.0000 0.0000; neighbours 6 O at 1.97 Å
Co ×4 at 0.7500 0.2500 0.7500; neighbours 6 O at 1.93 Å
O ×8 at 0.7378 0.2500 0.9901; neighbours 1 Co at 1.93 Å, 2 Cr at 1.97 Å, 3 Li at 2.07–2.09 Å
O ×8 at 0.5000 0.0224 0.7557; neighbours 2 Co at 1.93 Å, 1 Cr at 1.97 Å, 3 Li at 2.06–2.11 Å
Volume 65.6 Å³ per formula unit, formation energy −2.079 eV/atom

### Sr4CaMn2Ga2O11
Space group Cm (No. 8), 40 atoms in the conventional cell
Cell: a = 7.948 Å, b = 7.394 Å, c = 9.244 Å, β = 103.50 °
Sr ×2 at 0.4853 0.5000 0.1767; neighbours 8 O at 2.46–2.82 Å
Sr ×2 at 0.0508 0.5000 0.1825; neighbours 8 O at 2.49–3.08 Å
Sr ×2 at 0.4203 0.0000 0.7780; neighbours 10 O at 2.57–3.02 Å
Sr ×2 at 0.3903 0.5000 0.7569; neighbours 11 O at 2.55–3.27 Å
Ca ×2 at 0.3188 0.0000 0.3983; neighbours 6 O at 2.25–2.36 Å
Mn ×4 at 0.0996 0.2403 0.5579; neighbours 5 O at 1.94–2.02 Å
Ga ×4 at 0.2144 0.2508 0.9849; neighbours 5 O at 1.84–2.00 Å
O ×4 at 0.2707 0.7993 0.1942; neighbours 1 Ga at 1.92 Å, 1 Ca at 2.36 Å, 4 Sr at 2.68–2.82 Å
O ×4 at 0.1568 0.2007 0.7800; neighbours 1 Ga at 1.88 Å, 1 Mn at 2.02 Å, 4 Sr at 2.55–2.93 Å
O ×2 at 0.0999 0.5000 0.5234; neighbours 2 Mn at 1.95 Å, 1 Ca at 2.26 Å, 3 Sr at 2.77–3.08 Å
O ×2 at 0.0685 0.0000 0.4720; neighbours 2 Mn at 1.94 Å, 1 Ca at 2.25 Å, 2 Sr at 2.65–3.27 Å
O ×4 at 0.8494 0.2670 0.5623; neighbours 2 Mn at 1.98–2.01 Å, 1 Ca at 2.27 Å, 2 Sr at 2.60–2.64 Å
O ×2 at 0.2143 0.5000 0.9830; neighbours 2 Ga at 1.84 Å, 4 Sr at 2.46–2.77 Å
O ×4 at 0.4643 0.2461 0.9883; neighbours 2 Ga at 1.98–2.00 Å, 4 Sr at 2.54–2.80 Å
Volume 264.1 Å³ per formula unit, formation energy −2.559 eV/atom

### C2H9Cl2N5O8
Space group P-1 (No. 2), 52 atoms in the conventional cell
Cell: a = 7.348 Å, b = 7.584 Å, c = 9.771 Å, α = 82.60 °, β = 83.88 °, γ = 70.30 °
H ×2 at 0.7664 0.1340 0.6180; neighbours 1 N at 1.01 Å
H ×2 at 0.8916 0.2261 0.4827; neighbours 1 N at 1.02 Å
H ×2 at 0.7789 0.5577 0.4267; neighbours 1 N at 1.01 Å
H ×2 at 0.6484 0.6976 0.5561; neighbours 1 N at 1.01 Å
H ×2 at 0.4915 0.5770 0.7281; neighbours 1 N at 1.02 Å
H ×2 at 0.3151 0.4242 0.8859; neighbours 1 N at 1.01 Å
H ×2 at 0.4489 0.2623 0.0116; neighbours 1 N at 1.01 Å
H ×2 at 0.7697 0.0962 0.9504; neighbours 1 N at 1.01 Å
H ×2 at 0.8933 0.1841 0.8121; neighbours 1 N at 1.01 Å
C ×2 at 0.7045 0.4170 0.6023; neighbours 3 N at 1.31–1.37 Å
C ×2 at 0.6019 0.3208 0.8382; neighbours 3 N at 1.31–1.37 Å
N ×2 at 0.7966 0.2469 0.5673; neighbours 2 H at 1.01 Å, 1 C at 1.31 Å
N ×2 at 0.7171 0.5686 0.5244; neighbours 2 H at 1.01 Å, 1 C at 1.32 Å
N ×2 at 0.5858 0.4442 0.7206; neighbours 1 H at 1.02 Å, 2 C at 1.37 Å
N ×2 at 0.4454 0.3473 0.9225; neighbours 2 H at 1.01 Å, 1 C at 1.31 Å
N ×2 at 0.7662 0.1887 0.8654; neighbours 2 H at 1.01 Å, 1 C at 1.31 Å
Cl ×2 at 0.9640 0.7088 0.7871; neighbours 4 O at 1.43–1.46 Å
Cl ×2 at 0.3481 0.0100 0.7332; neighbours 4 O at 1.43 Å
O ×2 at 0.8032 0.6443 0.8320; neighbours 1 Cl at 1.43 Å
O ×2 at 0.0099 0.7953 0.8942; neighbours 1 Cl at 1.43 Å
O ×2 at 0.1315 0.5494 0.7507; neighbours 1 Cl at 1.46 Å
O ×2 at 0.9181 0.8397 0.6642; neighbours 1 Cl at 1.45 Å
O ×2 at 0.1539 0.1325 0.7126; neighbours 1 Cl at 1.43 Å
O ×2 at 0.4820 0.0969 0.6622; neighbours 1 Cl at 1.43 Å
O ×2 at 0.3779 0.8338 0.6776; neighbours 1 Cl at 1.45 Å
O ×2 at 0.3797 0.9745 0.8788; neighbours 1 Cl at 1.44 Å
Volume 253.6 Å³ per formula unit, formation energy −0.257 eV/atom

---

Crystal structure (±0.03 eV/atom)

### Nb2Br5
Space group Cmcm (No. 63), 28 atoms in the conventional cell
Cell: a = 10.242 Å, b = 13.552 Å, c = 5.973 Å
Nb ×8 at 0.3625 0.0000 0.5000
Br ×8 at 0.6803 0.1560 0.2500
Br ×8 at 0.8250 0.9243 0.2500
Br ×4 at 0.0000 0.6267 0.7500
Volume 207.3 Å³ per formula unit, formation energy -0.931 eV/atom